Crystal structure (computed, from a machine-learned potential, ±0.03 eV/atom)

### RbNa2AlF6
Space group Fm-3m (No. 225), 40 atoms in the conventional cell
Cell: a = 8.664 Å
Rb ×4 at 0.0000 0.0000 0.0000
Na ×8 at 0.2500 0.2500 0.2500
Al ×4 at 0.5000 0.5000 0.5000
F ×24 at 0.7071 0.0000 0.0000
Volume 162.6 Å³ per formula unit, formation energy -3.208 eV/atom